Crystal structures (computed, from a machine-learned potential, ±1.2 kcal/mol per atom)

Be2IrPt
Space group Fm-3m (No. 225), 16 atoms in the conventional cell
Cell: a = 5.575 Å
Be ×8 at 0.2500 0.2500 0.2500; neighbours 4 Pt at 2.41 Å, 4 Ir at 2.41 Å
Ir ×4 at 0.0000 0.0000 0.0000; neighbours 8 Be at 2.41 Å, 6 Pt at 2.79 Å
Pt ×4 at 0.5000 0.5000 0.5000; neighbours 8 Be at 2.41 Å, 6 Ir at 2.79 Å
Volume 43.3 Å³ per formula unit, formation energy -64 kcal/mol

NdHo3
Space group I4/mmm (No. 139), 8 atoms in the conventional cell
Cell: a = 4.982 Å, c = 9.937 Å
Nd ×2 at 0.0000 0.0000 0.0000; neighbours 12 Ho at 3.52 Å, 4 Nd at 4.98 Å
Ho ×4 at 0.5000 0.0000 0.7500; neighbours 4 Nd at 3.52 Å, 8 Ho at 3.52 Å
Ho ×2 at 0.0000 0.0000 0.5000; neighbours 8 Ho at 3.52 Å, 4 Nd at 3.52 Å
Volume 123.3 Å³ per formula unit, formation energy 3 kcal/mol

Li4CrFe3O8
Space group C2/m (No. 12), 32 atoms in the conventional cell
Cell: a = 10.164 Å, b = 5.844 Å, c = 5.062 Å, β = 109.41 °
Li ×4 at 0.2500 0.7500 0.5000; neighbours 6 O at 2.12 Å
Li ×4 at 0.2494 0.0000 0.9965; neighbours 6 O at 2.11–2.16 Å
Cr ×2 at 0.0000 0.0000 0.5000; neighbours 6 O at 1.99 Å
Fe ×2 at 0.0000 0.5000 0.5000; neighbours 6 O at 2.02 Å
Fe ×4 at 0.0000 0.2493 0.0000; neighbours 6 O at 2.02 Å
O ×8 at 0.1144 0.2470 0.7411; neighbours 1 Cr at 2.00 Å, 2 Fe at 2.02 Å, 3 Li at 2.11–2.16 Å
O ×4 at 0.1142 0.0000 0.2471; neighbours 1 Cr at 1.99 Å, 2 Fe at 2.02 Å, 3 Li at 2.12–2.16 Å
O ×4 at 0.3847 0.0000 0.7572; neighbours 3 Fe at 2.02 Å, 3 Li at 2.11 Å
Volume 141.8 Å³ per formula unit, formation energy -765 kcal/mol

KAlSiO4
Space group P1 (No. 1), 14 atoms in the conventional cell
Cell: a = 5.126 Å, b = 5.126 Å, c = 8.738 Å, α = 90.24 °, β = 90.20 °, γ = 119.99 °
K ×1 at 0.0037 0.9970 0.2603; neighbours 9 O at 2.88–2.99 Å
K ×1 at 0.0032 0.9975 0.7603; neighbours 9 O at 2.89–3.02 Å
Al ×1 at 0.6708 0.3309 0.4531; neighbours 4 O at 1.73 Å
Al ×1 at 0.3362 0.6629 0.9530; neighbours 4 O at 1.73 Å
Si ×1 at 0.6695 0.3292 0.0708; neighbours 4 O at 1.61 Å
Si ×1 at 0.3372 0.6638 0.5707; neighbours 4 O at 1.61 Å
O ×1 at 0.9855 0.3722 0.0088; neighbours 1 Si at 1.62 Å, 1 Al at 1.74 Å, 2 K at 2.93–2.96 Å
O ×1 at 0.6255 0.6074 0.0186; neighbours 1 Si at 1.62 Å, 1 Al at 1.74 Å, 2 K at 2.88–3.01 Å
O ×1 at 0.3908 0.0124 0.0106; neighbours 1 Si at 1.62 Å, 1 Al at 1.74 Å, 2 K at 2.92 Å
O ×1 at 0.0173 0.6242 0.5157; neighbours 1 Si at 1.62 Å, 1 Al at 1.74 Å, 2 K at 2.89–2.97 Å
O ×1 at 0.3771 0.3893 0.5066; neighbours 1 Si at 1.62 Å, 1 Al at 1.74 Å, 2 K at 2.90–2.97 Å
O ×1 at 0.6126 0.9844 0.5157; neighbours 1 Si at 1.62 Å, 1 Al at 1.74 Å, 2 K at 2.90–2.98 Å
O ×1 at 0.6769 0.3239 0.2552; neighbours 1 Si at 1.61 Å, 1 Al at 1.73 Å, 3 K at 2.90–2.99 Å
O ×1 at 0.3431 0.6572 0.7551; neighbours 1 Si at 1.61 Å, 1 Al at 1.73 Å, 3 K at 2.93–3.02 Å
Volume 99.4 Å³ per formula unit, formation energy -512 kcal/mol

Na2GeS3O7
Space group P1 (No. 1), 26 atoms in the conventional cell
Cell: a = 7.413 Å, b = 7.780 Å, c = 7.879 Å, α = 78.50 °, β = 78.32 °, γ = 76.58 °
Na ×1 at 0.7987 0.5396 0.0094; neighbours 6 O at 2.34–2.49 Å
Na ×1 at 0.5169 0.3173 0.3276; neighbours 5 O at 2.28–2.68 Å
Na ×1 at 0.9399 0.6428 0.5466; neighbours 6 O at 2.29–2.58 Å
Na ×1 at 0.0232 0.2534 0.3177; neighbours 7 O at 2.32–2.78 Å
Ge ×1 at 0.0982 0.0880 0.8128; neighbours 1 O at 1.78 Å, 3 S at 2.17–2.31 Å
Ge ×1 at 0.0746 0.8044 0.1512; neighbours 3 O at 1.83–1.92 Å, 3 S at 2.42–2.45 Å
S ×1 at 0.3139 0.3224 0.9757; neighbours 2 O at 1.48 Å, 1 S at 2.32 Å
S ×1 at 0.3896 0.1040 0.7960; neighbours 1 Ge at 2.17 Å, 1 S at 2.32 Å
S ×1 at 0.7549 0.3037 0.6750; neighbours 3 O at 1.48–1.74 Å
S ×1 at 0.3951 0.7994 0.1796; neighbours 2 O at 1.50–1.68 Å, 1 Ge at 2.42 Å
S ×1 at 0.1220 0.7832 0.8381; neighbours 1 O at 1.54 Å, 2 Ge at 2.31–2.45 Å
S ×1 at 0.8661 0.0776 0.0494; neighbours 1 O at 1.54 Å, 2 Ge at 2.27–2.42 Å
O ×1 at 0.1123 0.3759 0.9613; neighbours 1 S at 1.48 Å, 2 Na at 2.37–2.78 Å
O ×1 at 0.8928 0.6704 0.2341; neighbours 1 O at 1.57 Å, 1 Ge at 1.83 Å, 2 Na at 2.49–2.52 Å
O ×1 at 0.7571 0.4640 0.7476; neighbours 1 S at 1.48 Å, 2 Na at 2.33–2.35 Å
O ×1 at 0.4862 0.6054 0.1850; neighbours 1 S at 1.50 Å, 2 Na at 2.28–2.44 Å
O ×1 at 0.6132 0.9624 0.4259; neighbours 1 O at 1.21 Å, 1 Na at 2.68 Å
O ×1 at 0.6040 0.8287 0.5326; neighbours 1 O at 1.21 Å, 1 Na at 2.58 Å
O ×1 at 0.9941 0.2165 0.6308; neighbours 1 S at 1.74 Å, 1 Ge at 1.78 Å, 1 Na at 2.40 Å
O ×1 at 0.0726 0.8911 0.3641; neighbours 1 O at 1.48 Å, 1 Ge at 1.92 Å, 2 Na at 2.44–2.72 Å
O ×1 at 0.9410 0.7465 0.7981; neighbours 1 S at 1.54 Å, 2 Na at 2.29–2.34 Å
O ×1 at 0.8020 0.2330 0.1555; neighbours 1 S at 1.54 Å, 3 Na at 2.30–2.43 Å
O ×1 at 0.3386 0.2204 0.1523; neighbours 1 S at 1.48 Å, 2 Na at 2.42 Å
O ×1 at 0.0942 0.5625 0.2635; neighbours 1 O at 1.57 Å, 1 Ge at 1.90 Å, 2 Na at 2.42–2.52 Å
O ×1 at 0.2746 0.8326 0.3793; neighbours 1 O at 1.48 Å, 1 S at 1.68 Å
O ×1 at 0.7240 0.3546 0.4908; neighbours 1 S at 1.48 Å, 2 Na at 2.29–2.41 Å
Volume 213.6 Å³ per formula unit, formation energy -302 kcal/mol

Mn3O5F
Space group P1 (No. 1), 18 atoms in the conventional cell
Cell: a = 4.465 Å, b = 5.356 Å, c = 7.310 Å, α = 85.84 °, β = 88.95 °, γ = 87.59 °
Mn ×1 at 0.5021 0.5035 0.9999; neighbours 6 O at 1.87–1.97 Å
Mn ×1 at 0.5066 0.8353 0.6676; neighbours 5 O at 1.90–2.03 Å, 1 F at 2.11 Å
Mn ×1 at 0.5159 0.1758 0.3418; neighbours 5 O at 1.80–1.91 Å, 1 F at 2.00 Å
Mn ×1 at 0.9941 0.3199 0.6750; neighbours 5 O at 1.80–1.89 Å, 1 F at 1.94 Å, 1 Mn at 2.77 Å
Mn ×1 at 0.9710 0.6499 0.3198; neighbours 4 O at 1.86–1.99 Å, 2 F at 2.00–2.16 Å
Mn ×1 at 0.0027 0.0082 0.9941; neighbours 5 O at 1.80–1.91 Å, 1 F at 1.94 Å, 1 Mn at 2.77 Å
O ×1 at 0.7925 0.3504 0.4486; neighbours 3 Mn at 1.80–1.99 Å
O ×1 at 0.8196 0.0448 0.7759; neighbours 3 Mn at 1.80–2.03 Å
O ×1 at 0.8028 0.7167 0.0897; neighbours 3 Mn at 1.86–1.95 Å
O ×1 at 0.7083 0.2146 0.1071; neighbours 3 Mn at 1.89 Å
O ×1 at 0.6954 0.5320 0.7702; neighbours 3 Mn at 1.87–1.91 Å
O ×1 at 0.6897 0.8678 0.4293; neighbours 3 Mn at 1.87–1.91 Å
O ×1 at 0.2983 0.1259 0.5627; neighbours 3 Mn at 1.88–1.90 Å
O ×1 at 0.3113 0.4687 0.2327; neighbours 3 Mn at 1.89–1.91 Å
O ×1 at 0.3030 0.7959 0.8983; neighbours 3 Mn at 1.88–1.90 Å
O ×1 at 0.2027 0.2944 0.8988; neighbours 3 Mn at 1.89–1.97 Å
F ×1 at 0.1758 0.6163 0.5622; neighbours 3 Mn at 1.94–2.11 Å
F ×1 at 0.2082 0.9801 0.2263; neighbours 3 Mn at 1.94–2.16 Å
Volume 87.1 Å³ per formula unit, formation energy -409 kcal/mol

VMnRu2
Space group Fm-3m (No. 225), 16 atoms in the conventional cell
Cell: a = 5.987 Å
Mn ×4 at 0.5000 0.5000 0.5000; neighbours 8 Ru at 2.59 Å, 6 V at 2.99 Å
V ×4 at 0.0000 0.0000 0.0000; neighbours 8 Ru at 2.59 Å, 6 Mn at 2.99 Å
Ru ×8 at 0.2500 0.2500 0.2500; neighbours 4 V at 2.59 Å, 4 Mn at 2.59 Å, 6 Ru at 2.99 Å
Volume 53.7 Å³ per formula unit, formation energy -20 kcal/mol

Ba4Ca8Cu11CO20
Space group I4/mmm (No. 139), 88 atoms in the conventional cell
Cell: a = 5.485 Å, c = 39.965 Å
Ba ×8 at 0.0000 0.5000 0.9515; neighbours 4 O at 2.61 Å, 2 C at 3.36 Å
Ca ×8 at 0.0000 0.5000 0.8669; neighbours 8 O at 2.46–2.54 Å
Ca ×8 at 0.0000 0.5000 0.7890; neighbours 8 O at 2.49–2.52 Å
Cu ×4 at 0.0000 0.0000 0.8288; neighbours 4 O at 1.94 Å
Cu ×4 at 0.5000 0.5000 0.8288; neighbours 4 O at 1.94 Å
Cu ×4 at 0.0000 0.0000 0.9061; neighbours 4 O at 1.94 Å
Cu ×4 at 0.5000 0.5000 0.9062; neighbours 4 O at 1.94 Å
Cu ×4 at 0.0000 0.0000 0.7500; neighbours 4 O at 1.94 Å
Cu ×2 at 0.0000 0.0000 0.0000
C ×2 at 0.5000 0.5000 0.0000; neighbours 8 Ba at 3.36 Å
O ×16 at 0.2498 0.2498 0.9078; neighbours 2 Cu at 1.94 Å, 2 Ca at 2.54 Å, 2 Ba at 2.61 Å
O ×8 at 0.2500 0.2500 0.7500; neighbours 2 Cu at 1.94 Å, 4 Ca at 2.49 Å
O ×16 at 0.2500 0.2500 0.8291; neighbours 2 Cu at 1.94 Å, 4 Ca at 2.46–2.52 Å
Volume 601.1 Å³ per formula unit, formation energy -1799 kcal/mol

---

K2Be3Mn2F12 polymorphs (±3 kcal/mol)

a) P2_13, 256.5 Å³ per formula unit, energy above the lowest 3.2 kcal/mol; a = 10.086 Å
   K: 9 to 12 F at 2.76–3.42 Å
   Mn: 6 F at 2.09–2.11 Å
   Be: 4 F at 1.53 Å
   F: 1 Be at 1.53 Å, 1 Mn at 2.09–2.11 Å, 1 to 2 K at 2.76–3.42 Å
b) P2_1, 247.6 Å³ per formula unit, energy above the lowest 0.0 kcal/mol; a = 9.979 Å, b = 10.001 Å, c = 19.844 Å, β = 90.0 °
   K: 7 to 12 F at 2.60–3.41 Å
   Mn: 6 F at 2.03–2.19 Å
   Be: 4 F at 1.52–1.56 Å
   F: 1 Be at 1.52–1.56 Å, 1 Mn at 2.03–2.19 Å, 1 to 3 K at 2.60–3.41 Å

---

K2Be2NiH6F8 polymorphs

A) P1, 241.5 Å³ per formula unit, energy above the lowest 7.1 kcal/mol
   K: 6 F at 2.58–2.81 Å
   Be: 4 F at 1.48–1.68 Å
   Ni: 4 H at 1.55 Å
   H: 0 to 1 Ni at 1.55 Å, 0 to 1 F at 1.05 Å
   F: 1 Be at 1.48–1.68 Å, 1 to 2 K at 2.58–2.81 Å, 0 to 1 H at 1.05 Å

B) P2_1, 266.3 Å³ per formula unit, energy above the lowest 0.0 kcal/mol
   K: 5 to 7 F at 2.53–3.23 Å, 1 H at 2.84–2.92 Å
   Be: 4 F at 1.48–1.71 Å
   Ni: 4 H at 1.43–1.68 Å, 1 F at 1.98 Å
   H: 0 to 1 Ni at 1.43–1.68 Å, 0 to 1 K at 2.84–2.92 Å, 0 to 1 F at 0.99 Å
   F: 1 Be at 1.48–1.71 Å, 0 to 1 Ni at 1.98 Å, 1 to 2 K at 2.53–3.23 Å, 0 to 1 H at 0.99 Å

---

BeLa3AS7 (P6_3), A = Al, Ga and In (±3 kJ/mol per atom)

compound,a (Å),c (Å),A–S distance (Å),formation energy (kJ/mol)
BeLa3AlS7,10.105,5.941,2.40,-2319
BeLa3GaS7,10.058,6.042,2.39,-2170
BeLa3InS7,10.095,6.153,2.57,-2152

---

LiBe polymorphs (±0.3 kcal/mol)

1) P2_1/m, 22.8 Å³ per formula unit, relative energy 0.0 kcal/mol; a = 2.290 Å, b = 3.645 Å, c = 5.469 Å, β = 90.5 °
   Li (0.252, 0.250, 0.654): 6 Li at 2.29–2.74 Å, 5 Be at 2.30–2.62 Å
   Be (0.250, 0.250, 0.076): 6 Be at 2.29–2.31 Å, 5 Li at 2.30–2.62 Å
2) Pmmn, 22.9 Å³ per formula unit, relative energy 0.0 kcal/mol; a = 2.291 Å, b = 3.638 Å, c = 5.491 Å; origin choice 2
   Li (0.750, 0.250, 0.655): 6 Li at 2.29–2.74 Å, 5 Be at 2.31–2.61 Å
   Be (0.750, 0.250, 0.075): 6 Be at 2.29 Å, 5 Li at 2.31–2.61 Å
3) Pm-3m, 22.5 Å³ per formula unit, relative energy 9.5 kcal/mol; a = 2.822 Å
   Li (0.000, 0.000, 0.000): 8 Be at 2.44 Å, 6 Li at 2.82 Å
   Be (0.500, 0.500, 0.500): 8 Li at 2.44 Å

---

Li3Be polymorphs (±0.6 kcal/mol)

A) I4/mmm, 59.6 Å³ per formula unit, relative energy 0.0 kcal/mol; a = 4.009 Å, c = 7.422 Å
   Li (0.000, 0.500, 0.250): 8 Li at 2.73–2.83 Å, 4 Be at 2.73 Å
   Li (0.000, 0.000, 0.500): 8 Li at 2.73 Å
   Be (0.000, 0.000, 0.000): 8 Li at 2.73 Å

B) P6_3/mmc, 60.5 Å³ per formula unit, relative energy 0.8 kcal/mol; a = 5.533 Å, c = 4.561 Å
   Li (0.349, 0.174, 0.750): 8 Li at 2.64–2.90 Å, 4 Be at 2.74–2.77 Å
   Be (0.667, 0.333, 0.250): 12 Li at 2.74–2.77 Å